# Crystal structures (computed, from a machine-learned potential, ±0.05 eV/atom)

Sr3Ca5Mn4Fe4O24
Space group Cm (No. 8), 80 atoms in the conventional cell
Cell: a = 10.660 Å, b = 10.659 Å, c = 7.532 Å, β = 90.00 °
Sr ×4 at 0.0001 0.7496 0.2503; neighbours 12 O at 2.66–2.70 Å
Sr ×2 at 0.2496 0.5000 0.2502; neighbours 12 O at 2.69 Å
Ca ×4 at 0.0001 0.7483 0.7481; neighbours 12 O at 2.60–2.68 Å
Ca ×2 at 0.2485 0.5000 0.7482; neighbours 12 O at 2.61–2.69 Å
Ca ×2 at 0.7517 0.5000 0.2511; neighbours 12 O at 2.61–2.69 Å
Ca ×2 at 0.7518 0.5000 0.7481; neighbours 12 O at 2.60–2.67 Å
Mn ×4 at 0.7502 0.2507 0.5017; neighbours 6 O at 1.87–1.90 Å
Mn ×2 at 0.9994 0.5000 0.9975; neighbours 6 O at 1.86–1.91 Å
Mn ×2 at 0.9994 0.5000 0.5016; neighbours 6 O at 1.87–1.89 Å
Fe ×2 at 0.5010 0.5000 0.9971; neighbours 6 O at 1.85–1.89 Å
Fe ×4 at 0.7502 0.2508 0.9973; neighbours 6 O at 1.87–1.91 Å
Fe ×2 at 0.5009 0.5000 0.5019; neighbours 6 O at 1.88–1.91 Å
O ×4 at 0.8762 0.8755 0.9945; neighbours 2 Fe at 1.88–1.90 Å, 2 Ca at 2.65 Å, 2 Sr at 2.69 Å
O ×4 at 0.1243 0.6251 0.9944; neighbours 1 Mn at 1.88 Å, 1 Fe at 1.90 Å, 2 Ca at 2.63 Å, 2 Sr at 2.69 Å
O ×4 at 0.8750 0.8744 0.5063; neighbours 1 Mn at 1.88 Å, 1 Fe at 1.90 Å, 2 Ca at 2.63 Å, 2 Sr at 2.70 Å
O ×4 at 0.1243 0.6251 0.5069; neighbours 2 Mn at 1.88 Å, 2 Ca at 2.60 Å, 2 Sr at 2.69 Å
O ×4 at 0.6252 0.6231 0.9963; neighbours 2 Fe at 1.86–1.89 Å, 3 Ca at 2.65–2.69 Å, 1 Sr at 2.70 Å
O ×4 at 0.8740 0.3765 0.9963; neighbours 1 Mn at 1.88 Å, 1 Fe at 1.88 Å, 3 Ca at 2.63–2.67 Å, 1 Sr at 2.70 Å
O ×4 at 0.6263 0.6242 0.5044; neighbours 1 Mn at 1.88 Å, 1 Fe at 1.88 Å, 3 Ca at 2.63–2.68 Å, 1 Sr at 2.70 Å
O ×4 at 0.8738 0.3765 0.5050; neighbours 2 Mn at 1.88 Å, 3 Ca at 2.60–2.66 Å, 1 Sr at 2.70 Å
O ×2 at 0.5024 0.5000 0.2484; neighbours 2 Fe at 1.89–1.91 Å, 1 Ca at 2.66 Å, 3 Sr at 2.67–2.69 Å
O ×4 at 0.7499 0.2527 0.2506; neighbours 1 Mn at 1.89 Å, 1 Fe at 1.91 Å, 1 Ca at 2.64 Å, 3 Sr at 2.66–2.69 Å
O ×2 at 0.5010 0.5000 0.7517; neighbours 2 Fe at 1.85–1.88 Å, 4 Ca at 2.67–2.69 Å
O ×4 at 0.7499 0.2510 0.7496; neighbours 1 Fe at 1.87 Å, 1 Mn at 1.87 Å, 4 Ca at 2.65–2.68 Å
O ×2 at 0.9968 0.5000 0.2510; neighbours 2 Mn at 1.89–1.91 Å, 1 Ca at 2.61 Å, 3 Sr at 2.66–2.69 Å
O ×2 at 0.9987 0.5000 0.7500; neighbours 2 Mn at 1.86 Å, 4 Ca at 2.63–2.66 Å
Volume 427.9 Å³ per formula unit, formation energy -2.348 eV/atom

Sr6Ca2MnFe7O24
Space group Cmm2 (No. 35), 80 atoms in the conventional cell
Cell: a = 10.756 Å, b = 10.756 Å, c = 7.600 Å
Sr ×4 at 0.0000 0.7504 0.2504; neighbours 12 O at 2.68–2.70 Å
Sr ×4 at 0.7505 0.0000 0.2505; neighbours 12 O at 2.68–2.72 Å
Sr ×4 at 0.7504 0.0000 0.7496; neighbours 12 O at 2.68–2.69 Å
Ca ×4 at 0.0000 0.7516 0.7484; neighbours 12 O at 2.64–2.71 Å
Mn ×2 at 0.0000 0.0000 0.5013; neighbours 6 O at 1.89–1.90 Å
Fe ×4 at 0.2500 0.7500 0.9984; neighbours 6 O at 1.87–1.90 Å
Fe ×2 at 0.0000 0.0000 0.9986; neighbours 6 O at 1.89–1.92 Å
Fe ×4 at 0.2500 0.7500 0.5012; neighbours 6 O at 1.91–1.93 Å
Fe ×2 at 0.5000 0.0000 0.9985; neighbours 6 O at 1.89–1.92 Å
Fe ×2 at 0.5000 0.0000 0.5017; neighbours 6 O at 1.88–1.91 Å
O ×8 at 0.1245 0.6260 0.9971; neighbours 2 Fe at 1.90 Å, 1 Ca at 2.68 Å, 3 Sr at 2.69–2.72 Å
O ×8 at 0.8748 0.8730 0.9970; neighbours 2 Fe at 1.88–1.92 Å, 1 Ca at 2.66 Å, 3 Sr at 2.68–2.71 Å
O ×8 at 0.1231 0.6247 0.5031; neighbours 2 Fe at 1.88–1.92 Å, 1 Ca at 2.66 Å, 3 Sr at 2.68–2.71 Å
O ×8 at 0.8763 0.8744 0.5035; neighbours 1 Mn at 1.90 Å, 1 Fe at 1.91 Å, 1 Ca at 2.64 Å, 3 Sr at 2.68–2.71 Å
O ×4 at 0.7500 0.2500 0.2478; neighbours 2 Fe at 1.90–1.93 Å, 4 Sr at 2.69 Å
O ×2 at 0.0000 0.0000 0.2507; neighbours 1 Mn at 1.90 Å, 1 Fe at 1.92 Å, 4 Sr at 2.68 Å
O ×4 at 0.2500 0.7500 0.7522; neighbours 2 Fe at 1.87–1.91 Å, 2 Ca at 2.69 Å, 2 Sr at 2.69 Å
O ×2 at 0.0000 0.0000 0.7495; neighbours 1 Mn at 1.89 Å, 1 Fe at 1.89 Å, 2 Ca at 2.67 Å, 2 Sr at 2.68 Å
O ×2 at 0.5000 0.0000 0.2505; neighbours 2 Fe at 1.91 Å, 4 Sr at 2.69 Å
O ×2 at 0.0000 0.5000 0.7496; neighbours 2 Fe at 1.88 Å, 2 Sr at 2.69 Å, 2 Ca at 2.71 Å
Volume 439.6 Å³ per formula unit, formation energy -2.270 eV/atom

Sr7CaMn4Fe4O20
Space group P1 (No. 1), 144 atoms in the conventional cell
Cell: a = 10.970 Å, b = 11.022 Å, c = 17.549 Å, α = 71.76 °, β = 71.89 °, γ = 90.00 °
Sr: neighbours 9 O at 2.42–3.05 Å
Ca: neighbours 8 to 9 O at 2.33–3.12 Å
Mn: neighbours 4 O at 1.84–2.00 Å
Fe: neighbours 6 O at 1.93–2.28 Å
O: neighbours 0 to 2 Fe at 1.93–2.28 Å, 1 to 4 Sr at 2.42–3.05 Å, 0 to 3 Ca at 2.33–3.12 Å, 0 to 2 Mn at 1.84–2.00 Å
Volume 476.1 Å³ per formula unit, formation energy -2.481 eV/atom

Sr7CaMn2Fe6O20
Space group P1 (No. 1), 144 atoms in the conventional cell
Cell: a = 10.972 Å, b = 11.158 Å, c = 17.391 Å, α = 108.57 °, β = 108.22 °, γ = 90.18 °
Sr: neighbours 9 O at 2.42–3.23 Å
Ca: neighbours 8 O at 2.30–3.13 Å
Mn: neighbours 4 O at 1.83–1.98 Å
Fe: neighbours 4 to 6 O at 1.84–2.28 Å
O: neighbours 0 to 2 Fe at 1.84–2.28 Å, 1 to 4 Sr at 2.42–3.23 Å, 0 to 2 Ca at 2.30–3.13 Å, 0 to 2 Mn at 1.83–1.98 Å
Volume 476.1 Å³ per formula unit, formation energy -2.460 eV/atom

Ca3Fe4Mo6O24
Space group P-1 (No. 2), 37 atoms in the conventional cell
Cell: a = 7.061 Å, b = 8.538 Å, c = 10.396 Å, α = 105.51 °, β = 105.13 °, γ = 107.18 °
Ca ×1 at 0.0000 0.5000 0.5000; neighbours 6 O at 2.29–2.43 Å
Ca ×2 at 0.3351 0.3218 0.8046; neighbours 6 O at 2.25–2.80 Å
Fe ×2 at 0.3917 0.9655 0.6050; neighbours 6 O at 1.97–2.19 Å
Fe ×2 at 0.0311 0.1982 0.0058; neighbours 6 O at 1.97–2.54 Å
Mo ×2 at 0.8305 0.3473 0.7387; neighbours 5 O at 1.75–2.43 Å
Mo ×2 at 0.8915 0.9053 0.6729; neighbours 5 O at 1.74–2.66 Å
Mo ×2 at 0.3749 0.7365 0.8639; neighbours 4 O at 1.73–1.82 Å
O ×2 at 0.8369 0.6851 0.5794; neighbours 1 Mo at 1.74 Å, 1 Ca at 2.32 Å
O ×2 at 0.1744 0.5198 0.7415; neighbours 2 Mo at 1.82–2.43 Å, 2 Ca at 2.43 Å
O ×2 at 0.7848 0.2797 0.5458; neighbours 1 Mo at 1.84 Å, 1 Fe at 2.02 Å, 1 Ca at 2.29 Å
O ×2 at 0.6801 0.9516 0.5775; neighbours 1 Mo at 1.78 Å, 2 Fe at 2.16–2.19 Å
O ×2 at 0.5790 0.6828 0.9647; neighbours 1 Mo at 1.80 Å, 2 Ca at 2.33–2.80 Å, 1 Fe at 2.54 Å
O ×2 at 0.4403 0.7834 0.2703; neighbours 1 Mo at 1.87 Å, 1 Fe at 1.97 Å, 1 Ca at 2.25 Å
O ×2 at 0.1397 0.0214 0.6631; neighbours 1 Mo at 1.78 Å, 1 Fe at 2.16 Å, 1 Ca at 2.34 Å
O ×2 at 0.0872 0.0760 0.1467; neighbours 1 Mo at 1.80 Å, 2 Fe at 2.04–2.20 Å
O ×2 at 0.5526 0.1536 0.2447; neighbours 1 Mo at 1.73 Å, 1 Fe at 2.10 Å
O ×2 at 0.1370 0.4464 0.1462; neighbours 1 Mo at 1.75 Å, 1 Fe at 2.00 Å
O ×2 at 0.0041 0.2444 0.8280; neighbours 2 Mo at 1.90–2.66 Å, 1 Fe at 1.97 Å, 1 Ca at 2.33 Å
O ×2 at 0.2714 0.8493 0.9732; neighbours 1 Mo at 1.74 Å, 1 Fe at 2.13 Å
Volume 536.2 Å³ per formula unit, formation energy -2.118 eV/atom

CaFe2N2
Space group Amm2 (No. 38), 10 atoms in the conventional cell
Cell: a = 2.914 Å, b = 3.743 Å, c = 11.056 Å
Ca ×2 at 0.0000 0.5000 0.4825; neighbours 6 N at 2.43–2.55 Å
Fe ×2 at 0.0000 0.0000 0.2816; neighbours 4 N at 1.95–2.00 Å, 4 Fe at 2.63 Å
Fe ×2 at 0.5000 0.5000 0.1789; neighbours 2 N at 1.89 Å, 4 Fe at 2.63 Å
N ×2 at 0.5000 0.0000 0.1580; neighbours 4 Fe at 1.89–2.00 Å, 2 Ca at 2.43 Å
N ×2 at 0.5000 0.0000 0.3987; neighbours 2 Fe at 1.95 Å, 4 Ca at 2.55 Å
Volume 60.3 Å³ per formula unit, formation energy -0.243 eV/atom

Ca9Fe2N8
Space group C2/m (No. 12), 38 atoms in the conventional cell
Cell: a = 18.397 Å, b = 4.907 Å, c = 7.703 Å, β = 111.03 °
Ca ×2 at 0.5000 0.0000 0.0000; neighbours 2 N at 2.28 Å
Ca ×4 at 0.0383 0.0000 0.7337; neighbours 5 N at 2.46–2.64 Å
Ca ×4 at 0.3266 0.0000 0.0475; neighbours 5 N at 2.43–2.60 Å
Ca ×4 at 0.4123 0.0000 0.5178; neighbours 5 N at 2.35–3.03 Å
Ca ×4 at 0.3066 0.5000 0.6840; neighbours 5 N at 2.46–3.02 Å
Fe ×4 at 0.1932 0.0000 0.7006; neighbours 3 N at 1.74–1.77 Å
N ×4 at 0.1079 0.0000 0.4994; neighbours 1 Fe at 1.77 Å, 5 Ca at 2.46–2.64 Å
N ×4 at 0.1821 0.0000 0.9153; neighbours 1 Fe at 1.74 Å, 5 Ca at 2.48–3.02 Å
N ×4 at 0.2870 0.0000 0.6882; neighbours 1 Fe at 1.76 Å, 5 Ca at 2.48–3.03 Å
N ×4 at 0.0377 0.5000 0.7479; neighbours 6 Ca at 2.28–2.53 Å
Volume 324.5 Å³ per formula unit, formation energy -0.720 eV/atom

Ca3Fe3N5
Space group P-1 (No. 2), 22 atoms in the conventional cell
Cell: a = 5.669 Å, b = 6.865 Å, c = 8.376 Å, α = 107.56 °, β = 106.56 °, γ = 94.38 °
Ca ×2 at 0.8083 0.4116 0.6053; neighbours 5 N at 2.35–2.93 Å
Ca ×2 at 0.6663 0.8719 0.8795; neighbours 6 N at 2.42–2.98 Å
Ca ×2 at 0.6523 0.6665 0.1969; neighbours 7 N at 2.36–3.17 Å
Fe ×2 at 0.9095 0.3241 0.9727; neighbours 4 N at 1.87–1.94 Å, 1 Fe at 2.40 Å
Fe ×2 at 0.6990 0.9470 0.5651; neighbours 4 N at 1.91–1.97 Å, 2 Fe at 2.48 Å
Fe ×2 at 0.1127 0.8716 0.7086; neighbours 4 N at 1.89–1.96 Å, 1 Fe at 2.48 Å
N ×2 at 0.9602 0.1116 0.7823; neighbours 3 Fe at 1.92–1.94 Å, 4 Ca at 2.51–2.98 Å
N ×2 at 0.8283 0.6956 0.5052; neighbours 2 Fe at 1.91–1.96 Å, 3 Ca at 2.35–2.56 Å
N ×2 at 0.7500 0.5330 0.8930; neighbours 2 Fe at 1.94 Å, 4 Ca at 2.36–2.67 Å
N ×2 at 0.3857 0.9349 0.6229; neighbours 3 Fe at 1.94–1.97 Å, 3 Ca at 2.46–2.76 Å
N ×2 at 0.2567 0.7746 0.8968; neighbours 2 Fe at 1.87–1.89 Å, 4 Ca at 2.42–3.17 Å
Volume 146.6 Å³ per formula unit, formation energy -0.533 eV/atom